Crystal structures (computed, ±1.2 kcal/mol per atom)

CeRhPt4
Space group P-6m2 (No. 187), 6 atoms in the conventional cell
Cell: a = 5.307 Å, c = 4.371 Å
Ce ×1 at 0.0000 0.0000 0.0000; neighbours 15 Pt at 3.06–3.44 Å, 3 Rh at 3.06 Å, 2 Ce at 4.37 Å
Pt ×1 at 0.6667 0.3333 0.0000; neighbours 6 Pt at 2.67 Å, 3 Rh at 3.06 Å, 3 Ce at 3.06 Å
Pt ×3 at 0.4992 0.9985 0.5000; neighbours 6 Pt at 2.64–2.67 Å, 2 Rh at 2.66 Å, 4 Ce at 3.44 Å
Rh ×1 at 0.3333 0.6667 0.0000; neighbours 9 Pt at 2.66–3.06 Å, 3 Ce at 3.06 Å
Volume 106.6 Å³ per formula unit, formation energy −89 kcal/mol

CePt5Sb
Space group R-3 (No. 148), 42 atoms in the conventional cell
Cell: a = 5.324 Å, c = 31.056 Å
Ce ×3 at 0.0000 0.0000 0.5000; neighbours 12 Pt at 3.14–3.29 Å, 6 Sb at 3.61 Å
Ce ×3 at 0.6667 0.3333 0.3333; neighbours 18 Pt at 3.07–3.71 Å, 2 Sb at 3.28 Å
Sb ×6 at 0.3333 0.6667 0.5611; neighbours 10 Pt at 2.51–3.33 Å, 4 Ce at 3.28–3.61 Å
Pt ×18 at 0.2162 0.3319 0.4065; neighbours 2 Sb at 2.60–3.10 Å, 7 Pt at 2.69–2.78 Å, 3 Ce at 3.29–3.71 Å
Pt ×6 at 0.3333 0.6667 0.4801; neighbours 4 Sb at 2.51–3.33 Å, 6 Pt at 2.77–3.31 Å, 3 Ce at 3.14 Å
Pt ×6 at 0.0000 0.0000 0.6661; neighbours 9 Pt at 2.74–3.07 Å, 3 Ce at 3.07 Å
Volume 127.0 Å³ per formula unit, formation energy −117 kcal/mol

CePtSb
Space group P6/mmm (No. 191), 6 atoms in the conventional cell
Cell: a = 5.067 Å, c = 5.759 Å
Ce ×2 at 0.0000 0.0000 0.2625; neighbours 8 Ce at 2.74–5.07 Å, 6 Pt at 3.23 Å, 6 Sb at 3.29 Å
Sb ×2 at 0.6667 0.3333 0.0000; neighbours 2 Pt at 2.88 Å, 3 Sb at 2.93 Å, 6 Ce at 3.29 Å
Pt ×2 at 0.3333 0.6667 0.5000; neighbours 2 Sb at 2.88 Å, 3 Pt at 2.93 Å, 6 Ce at 3.23 Å
Volume 64.0 Å³ per formula unit, formation energy −49 kcal/mol

Ce3Pt3Sb4
Space group I-43d (No. 220), 40 atoms in the conventional cell
Cell: a = 9.803 Å
Ce ×12 at 0.3750 0.0000 0.2500; neighbours 4 Pt at 3.00 Å, 8 Sb at 3.39 Å, 8 Ce at 4.58 Å
Sb ×16 at 0.6669 0.1669 0.3331; neighbours 3 Pt at 2.74 Å, 6 Ce at 3.39 Å
Pt ×12 at 0.8750 0.0000 0.2500; neighbours 4 Sb at 2.74 Å, 4 Ce at 3.00 Å
Volume 235.5 Å³ per formula unit, formation energy −274 kcal/mol

CePt2Si2
Space group I4/mmm (No. 139), 10 atoms in the conventional cell
Cell: a = 4.178 Å, c = 9.988 Å
Ce ×2 at 0.5000 0.5000 0.5000; neighbours 10 Si at 3.19–3.80 Å, 8 Pt at 3.26 Å, 4 Ce at 4.18 Å
Si ×4 at 0.5000 0.5000 0.1193; neighbours 1 Si at 2.38 Å, 4 Pt at 2.46 Å, 5 Ce at 3.19–3.80 Å
Pt ×4 at 0.0000 0.5000 0.2500; neighbours 4 Si at 2.46 Å, 4 Pt at 2.95 Å, 4 Ce at 3.26 Å
Volume 87.2 Å³ per formula unit, formation energy −121 kcal/mol

CePtSi2
Space group Cmcm (No. 63), 16 atoms in the conventional cell
Cell: a = 4.275 Å, b = 16.614 Å, c = 4.216 Å
Ce ×4 at 0.0000 0.6050 0.2500; neighbours 10 Si at 3.17–3.23 Å, 5 Pt at 3.25–3.58 Å, 6 Ce at 4.08–4.27 Å
Si ×4 at 0.0000 0.9643 0.2500; neighbours 1 Pt at 2.39 Å, 2 Si at 2.42 Å, 6 Ce at 3.17–3.22 Å
Si ×4 at 0.0000 0.7492 0.7500; neighbours 4 Pt at 2.42 Å, 4 Ce at 3.19–3.23 Å
Pt ×4 at 0.5000 0.6797 0.7500; neighbours 5 Si at 2.39–2.43 Å, 5 Ce at 3.25–3.58 Å
Volume 74.9 Å³ per formula unit, formation energy −98 kcal/mol

CePtGe polymorphs (±7 meV/atom)

a) Pmmn, 61.1 Å³ per formula unit, relative energy 0 meV/atom; a = 4.426 Å, b = 14.583 Å, c = 7.572 Å; origin choice 2
   Ce (0.250, 0.003, 0.211): 6 Pt at 2.99–3.21 Å, 6 Ge at 3.07–3.27 Å, 8 Ce at 3.66–4.90 Å
   Ce (0.750, 0.250, 0.708): 6 Pt at 3.08–3.16 Å, 6 Ge at 3.19–3.24 Å, 8 Ce at 3.74–4.97 Å
   Ce (0.250, 0.250, 0.295): 6 Ge at 3.05–3.12 Å, 6 Pt at 3.23–3.25 Å, 8 Ce at 3.66–4.97 Å
   Ge (0.750, 0.155, 0.088): 3 Pt at 2.56–2.61 Å, 1 Ge at 2.77 Å, 6 Ce at 3.05–3.27 Å
   Ge (0.750, 0.900, 0.411): 4 Pt at 2.57–2.94 Å, 6 Ce at 3.07–3.24 Å
   Pt (0.750, 0.641, 0.080): 3 Ge at 2.56–2.58 Å, 6 Ce at 2.99–3.25 Å, 1 Pt at 3.17 Å
   Pt (0.250, 0.898, 0.583): 4 Ge at 2.57–2.94 Å, 6 Ce at 3.07–3.23 Å
b) C2/m, 61.4 Å³ per formula unit, relative energy 66 meV/atom; a = 10.469 Å, b = 4.375 Å, c = 7.268 Å, β = 132.4 °
   Ce (0.951, 0.500, 0.687): 6 Pt at 3.02–3.33 Å, 6 Ge at 3.08–3.37 Å, 6 Ce at 3.49–4.37 Å
   Ge (0.660, 0.500, 0.089): 3 Pt at 2.53–2.82 Å, 1 Ge at 2.65 Å, 6 Ce at 3.08–3.37 Å
   Pt (0.822, 0.000, 0.280): 3 Ge at 2.53–2.82 Å, 1 Pt at 2.84 Å, 6 Ce at 3.02–3.33 Å